Relaxed crystal structures (calculated, from a machine-learned potential, ±5 kJ/mol per atom)

### NdRu4B4
Space group I4_1/acd (No. 142), 72 atoms in the conventional cell, origin choice 2
Cell: a = 7.470 Å, c = 15.075 Å
Nd ×8 at 0.0000 0.2500 0.1250
B ×32 at 0.8331 0.3930 0.9565
Ru ×32 at 0.8846 0.6034 0.0634
Volume 105.1 Å³ per formula unit, formation energy -381 kJ/mol
Same arrangement of atoms: DyRu4B4, UOs4B4, YRu4B4, CeRu4B4

### NdRu2B2
Space group P-1 (No. 2), 40 atoms in the conventional cell
Cell: a = 7.237 Å, b = 7.338 Å, c = 12.415 Å, α = 74.67 °, β = 73.66 °, γ = 70.32 °
Nd ×1 at 0.5000 0.5000 0.0000
Nd ×1 at 0.0000 0.5000 0.0000
Nd ×1 at 0.0000 0.0000 0.5000
Nd ×1 at 0.5000 0.0000 0.0000
Nd ×1 at 0.0000 0.5000 0.5000
Nd ×1 at 0.0000 0.0000 0.0000
Nd ×1 at 0.5000 0.5000 0.5000
Nd ×1 at 0.5000 0.0000 0.5000
B ×2 at 0.5724 0.2954 0.3253
B ×2 at 0.7945 0.1025 0.3298
B ×2 at 0.7958 0.1059 0.8197
B ×2 at 0.8757 0.2171 0.6762
B ×2 at 0.0716 0.0745 0.7709
B ×2 at 0.1320 0.1458 0.6222
B ×2 at 0.7047 0.3876 0.1739
B ×2 at 0.9202 0.1818 0.1805
Ru ×2 at 0.4505 0.5804 0.2421
Ru ×2 at 0.6169 0.1267 0.1954
Ru ×2 at 0.6373 0.0837 0.7030
Ru ×2 at 0.7861 0.7896 0.8480
Ru ×2 at 0.2736 0.2537 0.7097
Ru ×2 at 0.8922 0.3809 0.8062
Ru ×2 at 0.2664 0.2969 0.3285
Ru ×2 at 0.8771 0.3797 0.2922
Volume 73.1 Å³ per formula unit, formation energy 0 kJ/mol

### NdRu2B2
Space group Fddd (No. 70), 40 atoms in the conventional cell, origin choice 2
Cell: a = 6.504 Å, b = 9.033 Å, c = 9.918 Å
Nd ×8 at 0.8750 0.8750 0.8750
B ×16 at 0.8750 0.6909 0.3750
Ru ×16 at 0.3750 0.8750 0.0117
Volume 72.8 Å³ per formula unit, formation energy -233 kJ/mol

### NdRu3B2
Space group P6/mmm (No. 191), 6 atoms in the conventional cell
Cell: a = 5.515 Å, c = 3.011 Å
Nd ×1 at 0.0000 0.0000 0.0000
B ×2 at 0.6667 0.3333 0.0000
Ru ×3 at 0.0000 0.5000 0.5000
Volume 79.3 Å³ per formula unit, formation energy -236 kJ/mol
Same arrangement of atoms: YIr3B2, UIr3B2, CeRu3B2, ErIr3B2

### NiB12
Space group Fm-3m (No. 225), 52 atoms in the conventional cell
Cell: a = 7.379 Å
Ni ×4 at 0.0000 0.5000 0.5000
B ×48 at 0.1696 0.1696 0.5000
Volume 100.4 Å³ per formula unit, formation energy 318 kJ/mol

### Ni23B6
Space group Fm-3m (No. 225), 116 atoms in the conventional cell
Cell: a = 10.366 Å
Ni ×48 at 0.6694 0.1694 0.0000
Ni ×32 at 0.8816 0.1184 0.8816
Ni ×8 at 0.7500 0.2500 0.2500
Ni ×4 at 0.5000 0.0000 0.0000
B ×24 at 0.0000 0.0000 0.2265
Volume 278.5 Å³ per formula unit, formation energy -510 kJ/mol
Same arrangement of atoms: Co23B6

### NiB2O4
Space group C2/c (No. 15), 28 atoms in the conventional cell
Cell: a = 9.194 Å, b = 5.495 Å, c = 4.409 Å, β = 108.36 °
Ni ×4 at 0.0000 0.6522 0.7500
B ×8 at 0.3151 0.3923 0.1289
O ×8 at 0.8562 0.6491 0.0196
O ×8 at 0.6366 0.5915 0.5284
Volume 52.9 Å³ per formula unit, formation energy -1564 kJ/mol

### Ni3BO5
Space group Pbam (No. 55), 36 atoms in the conventional cell
Cell: a = 9.032 Å, b = 12.223 Å, c = 2.908 Å
Ni ×2 at 0.5000 0.5000 0.0000
Ni ×4 at 0.7423 0.3861 0.5000
Ni ×2 at 0.5000 0.0000 0.5000
Ni ×4 at 0.5010 0.2205 0.0000
B ×4 at 0.7746 0.1385 0.5000
O ×4 at 0.8507 0.0412 0.5000
O ×4 at 0.6123 0.3576 0.0000
O ×4 at 0.8507 0.2358 0.5000
O ×4 at 0.8806 0.4191 0.0000
O ×4 at 0.6222 0.1395 0.5000
Volume 80.3 Å³ per formula unit, formation energy -1430 kJ/mol